Relaxed crystal structures (calculated, ±6 kJ/mol per atom)

### CoH18P2N6F12
Space group P1 (No. 1), 39 atoms in the conventional cell
Cell: a = 8.245 Å, b = 8.246 Å, c = 8.255 Å, α = 119.92 °, β = 90.04 °, γ = 119.99 °
Co ×1 at 0.9950 0.9835 0.9880; neighbours 6 N at 2.19 Å
P ×1 at 0.2484 0.4879 0.7398; neighbours 6 F at 1.60 Å
P ×1 at 0.7479 0.4875 0.2398; neighbours 6 F at 1.60 Å
H ×1 at 0.6872 0.8157 0.1194; neighbours 1 N at 1.02 Å
H ×1 at 0.7569 0.0719 0.1954; neighbours 1 N at 1.02 Å
H ×1 at 0.1609 0.4235 0.1040; neighbours 1 N at 1.02 Å
H ×1 at 0.8830 0.0386 0.3137; neighbours 1 N at 1.02 Å
H ×1 at 0.3221 0.4277 0.2234; neighbours 1 N at 1.02 Å
H ×1 at 0.1380 0.4218 0.2991; neighbours 1 N at 1.02 Å
H ×1 at 0.1124 0.8695 0.2016; neighbours 1 N at 1.02 Å
H ×1 at 0.8781 0.0766 0.7529; neighbours 1 N at 1.02 Å
H ×1 at 0.2717 0.1442 0.3107; neighbours 1 N at 1.02 Å
H ×1 at 0.7199 0.0317 0.8706; neighbours 1 N at 1.02 Å
H ×1 at 0.8249 0.5458 0.6615; neighbours 1 N at 1.02 Å
H ×1 at 0.2027 0.8637 0.7522; neighbours 1 N at 1.02 Å
H ×1 at 0.1233 0.9683 0.6774; neighbours 1 N at 1.02 Å
H ×1 at 0.7013 0.8157 0.6758; neighbours 1 N at 1.02 Å
H ×1 at 0.8569 0.5443 0.8552; neighbours 1 N at 1.02 Å
H ×1 at 0.2887 0.9640 0.1149; neighbours 1 N at 1.02 Å
H ×1 at 0.6686 0.5380 0.7833; neighbours 1 N at 1.01 Å
H ×1 at 0.3199 0.1405 0.8725; neighbours 1 N at 1.02 Å
N ×1 at 0.8082 0.9766 0.1766; neighbours 3 H at 1.02 Å, 1 Co at 2.19 Å
N ×1 at 0.1754 0.3589 0.1759; neighbours 3 H at 1.02 Å, 1 Co at 2.19 Å
N ×1 at 0.8004 0.9762 0.7994; neighbours 3 H at 1.02 Å, 1 Co at 2.19 Å
N ×1 at 0.1904 0.9912 0.1762; neighbours 3 H at 1.02 Å, 1 Co at 2.19 Å
N ×1 at 0.1828 0.9902 0.8002; neighbours 3 H at 1.02 Å, 1 Co at 2.19 Å
N ×1 at 0.8147 0.6080 0.7997; neighbours 3 H at 1.01 Å, 1 Co at 2.19 Å
F ×1 at 0.1065 0.2125 0.6017; neighbours 1 P at 1.61 Å
F ×1 at 0.3811 0.4842 0.5976; neighbours 1 P at 1.60 Å
F ×1 at 0.1099 0.4921 0.6074; neighbours 1 P at 1.60 Å
F ×1 at 0.3867 0.4830 0.8716; neighbours 1 P at 1.60 Å
F ×1 at 0.3888 0.7623 0.8774; neighbours 1 P at 1.60 Å
F ×1 at 0.1149 0.4897 0.8814; neighbours 1 P at 1.61 Å
F ×1 at 0.8889 0.4916 0.1060; neighbours 1 P at 1.60 Å
F ×1 at 0.6160 0.2123 0.1041; neighbours 1 P at 1.61 Å
F ×1 at 0.6077 0.4797 0.0971; neighbours 1 P at 1.61 Å
F ×1 at 0.8866 0.4935 0.3822; neighbours 1 P at 1.60 Å
F ×1 at 0.8799 0.7620 0.3752; neighbours 1 P at 1.60 Å
F ×1 at 0.6063 0.4831 0.3732; neighbours 1 P at 1.61 Å
Volume 397.2 Å³ per formula unit, formation energy -5063 kJ/mol

### MgPaRh2
Space group Fm-3m (No. 225), 16 atoms in the conventional cell
Cell: a = 6.598 Å
Mg ×4 at 0.0000 0.5000 0.5000; neighbours 8 Rh at 2.86 Å, 6 Pa at 3.30 Å
Pa ×4 at 0.0000 0.5000 0.0000; neighbours 8 Rh at 2.86 Å, 6 Mg at 3.30 Å, 12 Pa at 4.67 Å
Rh ×8 at 0.2500 0.2500 0.7500; neighbours 4 Mg at 2.86 Å, 4 Pa at 2.86 Å, 6 Rh at 3.30 Å
Volume 71.8 Å³ per formula unit, formation energy -248 kJ/mol